Relaxed crystal structures (calculated, from a machine-learned potential, ±1.2 kcal/mol per atom)

LiFeVH2P2O10
Space group P1 (No. 1), 17 atoms in the conventional cell
Cell: a = 5.202 Å, b = 5.215 Å, c = 7.267 Å, α = 109.14 °, β = 105.97 °, γ = 98.67 °
Li ×1 at 0.4359 0.8211 0.8726; neighbours 4 O at 1.90–1.98 Å
V ×1 at 0.9975 0.9965 0.4935; neighbours 6 O at 1.85–2.00 Å
Fe ×1 at 0.0148 0.0055 0.0038; neighbours 6 O at 1.92–2.04 Å
P ×1 at 0.6581 0.3250 0.7645; neighbours 4 O at 1.52–1.54 Å
P ×1 at 0.3452 0.6661 0.2314; neighbours 4 O at 1.51–1.55 Å
H ×1 at 0.9758 0.6585 0.6620; neighbours 1 O at 0.98 Å
H ×1 at 0.9472 0.3199 0.3160; neighbours 1 O at 0.97 Å
O ×1 at 0.9398 0.1205 0.2712; neighbours 1 H at 0.97 Å, 1 V at 1.90 Å, 1 Fe at 2.00 Å
O ×1 at 0.8434 0.2968 0.6299; neighbours 1 P at 1.54 Å, 1 V at 1.97 Å
O ×1 at 0.6488 0.7482 0.3814; neighbours 1 P at 1.55 Å, 1 V at 1.85 Å
O ×1 at 0.7304 0.6336 0.9082; neighbours 1 P at 1.52 Å, 1 Li at 1.94 Å, 1 Fe at 2.03 Å
O ×1 at 0.6906 0.1298 0.8805; neighbours 1 P at 1.52 Å, 1 Li at 1.90 Å, 1 Fe at 1.99 Å
O ×1 at 0.3224 0.8547 0.1091; neighbours 1 P at 1.52 Å, 1 Li at 1.93 Å, 1 Fe at 1.97 Å
O ×1 at 0.2730 0.3616 0.0857; neighbours 1 P at 1.51 Å, 1 Fe at 1.92 Å
O ×1 at 0.3503 0.2483 0.6270; neighbours 1 P at 1.54 Å, 1 V at 1.87 Å
O ×1 at 0.1528 0.7026 0.3602; neighbours 1 P at 1.54 Å, 1 V at 1.94 Å
O ×1 at 0.0722 0.8594 0.7254; neighbours 1 H at 0.98 Å, 1 Li at 1.98 Å, 1 V at 2.00 Å, 1 Fe at 2.04 Å
Volume 172.7 Å³ per formula unit, formation energy -860 kcal/mol

---

Nd3Ni8Al
Space group P6_3/mmc (No. 194), 24 atoms in the conventional cell
Cell: a = 5.117 Å, c = 16.190 Å
Nd ×4 at 0.3333 0.6667 0.9538; neighbours 9 Ni at 2.87–3.16 Å, 3 Al at 3.05 Å, 4 Nd at 3.30 Å
Nd ×2 at 0.3333 0.6667 0.7500; neighbours 18 Ni at 2.95–3.24 Å, 2 Nd at 3.30 Å
Al ×2 at 0.0000 0.0000 0.5000; neighbours 6 Ni at 2.53 Å, 6 Nd at 3.05 Å
Ni ×12 at 0.1677 0.8323 0.3732; neighbours 6 Ni at 2.48–2.57 Å, 1 Al at 2.53 Å, 5 Nd at 2.87–3.24 Å
Ni ×2 at 0.3333 0.6667 0.2500; neighbours 9 Ni at 2.48–2.95 Å, 3 Nd at 2.95 Å
Ni ×2 at 0.0000 0.0000 0.2500; neighbours 9 Ni at 2.49–2.95 Å, 3 Nd at 2.95 Å
Volume 183.5 Å³ per formula unit, formation energy -104 kcal/mol
Same arrangement of atoms: Tm3Ni8Al, Ho3Ni8Al, Er3Ni8Al, Tb3Ni8Al

---

NaVUO7
Space group Pc (No. 7), 40 atoms in the conventional cell
Cell: a = 7.558 Å, b = 8.467 Å, c = 10.473 Å, β = 114.49 °
Na ×2 at 0.4780 0.7726 0.5078; neighbours 6 O at 2.32–2.83 Å
Na ×2 at 0.4498 0.6782 0.1412; neighbours 7 O at 2.31–3.03 Å
U ×2 at 0.0018 0.2286 0.3172; neighbours 7 O at 1.80–2.38 Å
U ×2 at 0.9823 0.7293 0.1799; neighbours 7 O at 1.80–2.35 Å
V ×2 at 0.8979 0.9007 0.4391; neighbours 5 O at 1.62–1.98 Å
V ×2 at 0.0968 0.4042 0.0660; neighbours 5 O at 1.62–1.96 Å
O ×2 at 0.4593 0.9735 0.1172; neighbours 2 Na at 2.47–2.52 Å
O ×2 at 0.6668 0.5814 0.3806; neighbours 2 Na at 2.50–2.83 Å
O ×2 at 0.9329 0.9577 0.2826; neighbours 1 V at 1.83 Å, 2 U at 2.32–2.35 Å
O ×2 at 0.0593 0.4599 0.2196; neighbours 1 V at 1.81 Å, 2 U at 2.33–2.35 Å
O ×2 at 0.7449 0.2620 0.2205; neighbours 1 U at 1.80 Å, 1 Na at 2.32 Å
O ×2 at 0.2456 0.7593 0.2649; neighbours 1 U at 1.83 Å, 2 Na at 2.42–2.49 Å
O ×2 at 0.6688 0.8790 0.4018; neighbours 1 V at 1.62 Å, 1 Na at 2.33 Å
O ×2 at 0.3275 0.4045 0.1022; neighbours 1 V at 1.62 Å, 2 Na at 2.33–2.47 Å
O ×2 at 0.9593 0.0966 0.5029; neighbours 1 V at 1.78 Å, 2 U at 2.32–2.38 Å
O ×2 at 0.0207 0.5979 0.9959; neighbours 1 V at 1.79 Å, 2 U at 2.34 Å, 1 Na at 3.03 Å
O ×2 at 0.0423 0.8093 0.6130; neighbours 2 V at 1.86–1.96 Å, 1 U at 2.31 Å
O ×2 at 0.9642 0.3108 0.8899; neighbours 2 V at 1.87–1.98 Å, 1 U at 2.29 Å
O ×2 at 0.2601 0.1994 0.4159; neighbours 1 U at 1.81 Å, 1 Na at 2.43 Å
O ×2 at 0.7237 0.6953 0.0968; neighbours 1 U at 1.80 Å, 1 Na at 2.31 Å
Volume 152.5 Å³ per formula unit, formation energy -523 kcal/mol

---

Na2Mg2As
Space group I4/mmm (No. 139), 10 atoms in the conventional cell
Cell: a = 3.162 Å, c = 24.101 Å
Na ×4 at 0.5000 0.5000 0.5832; neighbours 4 As at 3.00 Å, 5 Na at 3.16–4.01 Å, 4 Mg at 3.64 Å
Mg ×4 at 0.5000 0.5000 0.7974; neighbours 8 Mg at 3.16–3.20 Å, 4 Na at 3.64 Å
As ×2 at 0.0000 0.0000 0.5000; neighbours 8 Na at 3.00 Å
Volume 120.5 Å³ per formula unit, formation energy -7 kcal/mol

---

LaPr3Co8P8
Space group P4/mmm (No. 123), 20 atoms in the conventional cell
Cell: a = 3.890 Å, c = 19.622 Å
La ×1 at 0.0000 0.0000 0.0000; neighbours 10 P at 3.11–3.73 Å, 8 Co at 3.24 Å, 4 La at 3.89 Å
Pr ×2 at 0.5000 0.5000 0.2547; neighbours 10 P at 3.03–3.55 Å, 8 Co at 3.10 Å, 4 Pr at 3.89 Å
Pr ×1 at 0.0000 0.0000 0.5000; neighbours 10 P at 3.03–3.55 Å, 8 Co at 3.09 Å, 4 Pr at 3.89 Å
Co ×4 at 0.0000 0.5000 0.1319; neighbours 4 P at 2.25 Å, 4 Co at 2.75 Å, 2 Pr at 3.10 Å, 2 La at 3.24 Å
Co ×4 at 0.5000 0.0000 0.3774; neighbours 4 P at 2.26 Å, 4 Co at 2.75 Å, 4 Pr at 3.09 Å
P ×2 at 0.5000 0.5000 0.0745; neighbours 4 Co at 2.25 Å, 4 La at 3.11 Å, 1 Pr at 3.54 Å
P ×2 at 0.0000 0.0000 0.3189; neighbours 4 Co at 2.26 Å, 1 P at 2.52 Å, 5 Pr at 3.03–3.55 Å
P ×2 at 0.5000 0.5000 0.5642; neighbours 4 Co at 2.26 Å, 1 P at 2.52 Å, 5 Pr at 3.03–3.55 Å
P ×2 at 0.0000 0.0000 0.8097; neighbours 4 Co at 2.26 Å, 1 P at 2.52 Å, 4 Pr at 3.03 Å, 1 La at 3.73 Å
Volume 297.0 Å³ per formula unit, formation energy -477 kcal/mol

---

MgCu2Mn2V2O8
Space group P1 (No. 1), 15 atoms in the conventional cell
Cell: a = 5.246 Å, b = 5.509 Å, c = 6.345 Å, α = 90.39 °, β = 90.97 °, γ = 110.78 °
Mg ×1 at 0.4836 0.9359 0.2647; neighbours 6 O at 2.01–2.58 Å
Mn ×1 at 0.0248 0.0283 0.9846; neighbours 6 O at 2.13–2.22 Å
Mn ×1 at 0.9925 0.9760 0.5235; neighbours 6 O at 2.06–2.61 Å
V ×1 at 0.3655 0.6453 0.7715; neighbours 4 O at 1.73–1.89 Å
V ×1 at 0.6889 0.4400 0.2066; neighbours 4 O at 1.72–1.90 Å
Cu ×1 at 0.6916 0.3380 0.7107; neighbours 4 O at 1.95–2.35 Å
Cu ×1 at 0.2087 0.4549 0.3786; neighbours 3 O at 1.87–2.16 Å
O ×1 at 0.2799 0.7866 0.9914; neighbours 1 V at 1.73 Å, 1 Mg at 2.03 Å, 1 Mn at 2.20 Å
O ×1 at 0.7781 0.2581 0.4265; neighbours 1 V at 1.87 Å, 2 Cu at 1.95–2.16 Å, 1 Mg at 2.14 Å, 1 Mn at 2.30 Å
O ×1 at 0.7762 0.2767 0.0053; neighbours 1 V at 1.72 Å, 1 Cu at 1.97 Å, 1 Mn at 2.20 Å, 1 Mg at 2.58 Å
O ×1 at 0.2696 0.7785 0.5200; neighbours 1 V at 1.89 Å, 1 Cu at 1.91 Å, 1 Mg at 2.01 Å, 1 Mn at 2.10 Å
O ×1 at 0.2480 0.2975 0.7404; neighbours 1 V at 1.80 Å, 2 Mn at 2.20–2.25 Å, 1 Cu at 2.27 Å
O ×1 at 0.7832 0.7882 0.2423; neighbours 1 V at 1.81 Å, 1 Mg at 2.02 Å, 2 Mn at 2.14–2.22 Å
O ×1 at 0.7413 0.7760 0.7592; neighbours 1 V at 1.85 Å, 2 Mn at 2.06–2.15 Å, 1 Cu at 2.35 Å
O ×1 at 0.3180 0.2201 0.2248; neighbours 1 Cu at 1.87 Å, 1 V at 1.90 Å, 1 Mg at 2.06 Å, 2 Mn at 2.13–2.61 Å
Volume 171.4 Å³ per formula unit, formation energy -674 kcal/mol